## Crystal structures (computed, ±0.7 kcal/mol per atom)

### Li5Mn6B6O18
Space group P1 (No. 1), 35 atoms in the conventional cell
Cell: a = 5.100 Å, b = 6.055 Å, c = 11.832 Å, α = 84.59 °, β = 78.53 °, γ = 87.57 °
Li ×1 at 0.0414 0.4135 0.1005
Li ×1 at 0.3563 0.7686 0.4236
Li ×1 at 0.6291 0.2662 0.5612
Li ×1 at 0.9709 0.5798 0.9015
Li ×1 at 0.6980 0.0915 0.7634
Mn ×1 at 0.5983 0.2394 0.0030
Mn ×1 at 0.9358 0.5707 0.3294
Mn ×1 at 0.2607 0.9203 0.6658
Mn ×1 at 0.7391 0.0777 0.3261
Mn ×1 at 0.0671 0.4346 0.6684
Mn ×1 at 0.4105 0.7593 0.0045
B ×1 at 0.8449 0.8293 0.1167
B ×1 at 0.4805 0.4707 0.2251
B ×1 at 0.8224 0.8157 0.5490
B ×1 at 0.1843 0.2057 0.4443
B ×1 at 0.5117 0.5257 0.7813
B ×1 at 0.1556 0.1478 0.8869
O ×1 at 0.6127 0.9349 0.1006
O ×1 at 0.0028 0.7189 0.0323
O ×1 at 0.3958 0.4441 0.1247
O ×1 at 0.9157 0.8299 0.2256
O ×1 at 0.3233 0.5652 0.3160
O ×1 at 0.7439 0.4035 0.2333
O ×1 at 0.0763 0.7420 0.5616
O ×1 at 0.7292 0.7664 0.4519
O ×1 at 0.6740 0.9470 0.6277
O ×1 at 0.3282 0.0778 0.3663
O ×1 at 0.2606 0.2359 0.5470
O ×1 at 0.9274 0.2934 0.4274
O ×1 at 0.2582 0.6086 0.7718
O ×1 at 0.6551 0.4070 0.6953
O ×1 at 0.0546 0.1176 0.7893
O ×1 at 0.6110 0.5559 0.8790
O ×1 at 0.0129 0.2671 0.9720
O ×1 at 0.4108 0.0673 0.8947
Volume 356.4 Å³ per formula unit, formation energy -1976 kcal/mol

### Li5Mn6B6O18
Space group P1 (No. 1), 35 atoms in the conventional cell
Cell: a = 5.106 Å, b = 5.805 Å, c = 13.196 Å, α = 96.64 °, β = 91.52 °, γ = 112.89 °
Li ×1 at 0.4721 0.7766 0.4595
Li ×1 at 0.1407 0.1142 0.7938
Li ×1 at 0.8487 0.8559 0.2056
Li ×1 at 0.5291 0.2204 0.5368
Li ×1 at 0.1933 0.5566 0.8732
Mn ×1 at 0.3337 0.4856 0.2488
Mn ×1 at 0.0149 0.8296 0.5867
Mn ×1 at 0.6781 0.1695 0.9248
Mn ×1 at 0.3108 0.8290 0.0787
Mn ×1 at 0.9879 0.1708 0.4140
Mn ×1 at 0.6559 0.5034 0.7481
B ×1 at 0.2454 0.2885 0.0249
B ×1 at 0.9026 0.6198 0.3630
B ×1 at 0.5779 0.9556 0.6958
B ×1 at 0.4191 0.0434 0.3018
B ×1 at 0.0943 0.3807 0.6402
B ×1 at 0.7645 0.7190 0.9754
O ×1 at 0.4243 0.1693 0.0499
O ×1 at 0.1319 0.5512 0.3812
O ×1 at 0.7573 0.5565 0.2704
O ×1 at 0.4443 0.8961 0.5994
O ×1 at 0.2318 0.4797 0.0947
O ×1 at 0.8385 0.7666 0.4416
O ×1 at 0.5019 0.0941 0.7734
O ×1 at 0.8040 0.8866 0.7159
O ×1 at 0.9186 0.7997 0.0671
O ×1 at 0.1077 0.2314 0.9298
O ×1 at 0.1886 0.1074 0.2837
O ×1 at 0.4916 0.9046 0.2232
O ×1 at 0.1741 0.2438 0.5641
O ×1 at 0.8267 0.5696 0.8989
O ×1 at 0.5551 0.0992 0.3982
O ×1 at 0.2277 0.4431 0.7372
O ×1 at 0.8653 0.4452 0.6201
O ×1 at 0.5323 0.7840 0.9580
Volume 356.8 Å³ per formula unit, formation energy -1976 kcal/mol

### Li3MnB2O6
Space group P2_1/c (No. 14), 48 atoms in the conventional cell
Cell: a = 5.173 Å, b = 8.856 Å, c = 10.486 Å, β = 117.73 °
Li ×4 at 0.5025 0.9789 0.6544
Li ×4 at 0.4480 0.6541 0.6238
Li ×4 at 0.9364 0.9880 0.1127
Mn ×4 at 0.9828 0.3121 0.1244
B ×4 at 0.4528 0.3233 0.6210
B ×4 at 0.9618 0.6589 0.1300
O ×4 at 0.8307 0.3256 0.9194
O ×4 at 0.3131 0.6639 0.4075
O ×4 at 0.7020 0.9472 0.8795
O ×4 at 0.1453 0.0234 0.3588
O ×4 at 0.1307 0.2898 0.3281
O ×4 at 0.6215 0.6809 0.8498
Volume 106.3 Å³ per formula unit, formation energy -690 kcal/mol

### LiMn2B2O6
Space group P1 (No. 1), 44 atoms in the conventional cell
Cell: a = 5.265 Å, b = 8.884 Å, c = 9.893 Å, α = 89.05 °, β = 87.39 °, γ = 89.83 °
Li ×1 at 0.1340 0.9883 0.9223
Li ×1 at 0.6104 0.5232 0.3343
Li ×1 at 0.6621 0.4946 0.8306
Li ×1 at 0.8490 0.0149 0.6030
Mn ×1 at 0.1315 0.2974 0.3678
Mn ×1 at 0.1767 0.6447 0.8661
Mn ×1 at 0.3630 0.8056 0.1239
Mn ×1 at 0.3343 0.1517 0.6221
Mn ×1 at 0.6763 0.8710 0.3653
Mn ×1 at 0.6440 0.1767 0.8762
Mn ×1 at 0.8311 0.3542 0.1178
Mn ×1 at 0.8605 0.6830 0.6160
B ×1 at 0.1639 0.6525 0.3681
B ×1 at 0.1739 0.3173 0.8726
B ×1 at 0.3254 0.1542 0.1189
B ×1 at 0.3308 0.8216 0.6190
B ×1 at 0.6712 0.1906 0.3803
B ×1 at 0.6737 0.8334 0.8644
B ×1 at 0.8296 0.6947 0.1242
B ×1 at 0.8365 0.3323 0.6279
O ×1 at 0.0762 0.6952 0.0727
O ×1 at 0.0633 0.2991 0.5608
O ×1 at 0.1880 0.2725 0.1785
O ×1 at 0.2283 0.0175 0.1061
O ×1 at 0.1820 0.9450 0.6226
O ×1 at 0.2250 0.6820 0.6495
O ×1 at 0.2568 0.5137 0.3629
O ×1 at 0.3072 0.7752 0.3158
O ×1 at 0.2736 0.1753 0.8423
O ×1 at 0.3283 0.4367 0.8752
O ×1 at 0.4156 0.1767 0.4088
O ×1 at 0.4304 0.8122 0.9213
O ×1 at 0.5692 0.1920 0.0629
O ×1 at 0.5922 0.8337 0.5860
O ×1 at 0.6950 0.5666 0.1399
O ×1 at 0.7133 0.8318 0.1557
O ×1 at 0.7034 0.2037 0.6829
O ×1 at 0.7718 0.3282 0.3357
O ×1 at 0.7440 0.4704 0.6451
O ×1 at 0.8279 0.0740 0.4051
O ×1 at 0.7952 0.7028 0.8115
O ×1 at 0.7914 0.9675 0.8591
O ×1 at 0.9152 0.6848 0.4235
O ×1 at 0.9125 0.3305 0.9025
Volume 115.5 Å³ per formula unit, formation energy -601 kcal/mol

### LiMn2B2O6
Space group P1 (No. 1), 44 atoms in the conventional cell
Cell: a = 5.696 Å, b = 9.481 Å, c = 9.577 Å, α = 65.77 °, β = 80.47 °, γ = 78.92 °
Li ×1 at 0.0687 0.4550 0.8010
Li ×1 at 0.4369 0.0152 0.1966
Li ×1 at 0.9299 0.0375 0.7030
Li ×1 at 0.9316 0.5381 0.1919
Mn ×1 at 0.1815 0.1926 0.3825
Mn ×1 at 0.3658 0.3033 0.6033
Mn ×1 at 0.3377 0.7893 0.1138
Mn ×1 at 0.1869 0.6931 0.8656
Mn ×1 at 0.8089 0.2946 0.1369
Mn ×1 at 0.6572 0.2110 0.8837
Mn ×1 at 0.6554 0.6821 0.4016
Mn ×1 at 0.8076 0.8137 0.6148
B ×1 at 0.3258 0.3627 0.0540
B ×1 at 0.1627 0.1425 0.9560
B ×1 at 0.1506 0.6308 0.4629
B ×1 at 0.3290 0.8704 0.5426
B ×1 at 0.6714 0.1377 0.4561
B ×1 at 0.8587 0.3624 0.5438
B ×1 at 0.8372 0.8653 0.0436
B ×1 at 0.6767 0.6319 0.9431
O ×1 at 0.1856 0.0152 0.0848
O ×1 at 0.0447 0.2388 0.5637
O ×1 at 0.0265 0.7436 0.0517
O ×1 at 0.1505 0.3599 0.1707
O ×1 at 0.1577 0.5055 0.5959
O ×1 at 0.5070 0.2346 0.0771
O ×1 at 0.1481 0.8696 0.6587
O ×1 at 0.3525 0.1914 0.8438
O ×1 at 0.3496 0.6636 0.3549
O ×1 at 0.4733 0.2491 0.3997
O ×1 at 0.3179 0.4790 0.9112
O ×1 at 0.3396 0.9895 0.4017
O ×1 at 0.6626 0.0334 0.6019
O ×1 at 0.6805 0.5233 0.0864
O ×1 at 0.5051 0.7431 0.5699
O ×1 at 0.6828 0.3468 0.6635
O ×1 at 0.6626 0.8397 0.1671
O ×1 at 0.8794 0.1512 0.3563
O ×1 at 0.4725 0.7419 0.8992
O ×1 at 0.8343 0.4836 0.4038
O ×1 at 0.8803 0.6489 0.8347
O ×1 at 0.9491 0.2532 0.9296
O ×1 at 0.9403 0.7384 0.4310
O ×1 at 0.8197 0.9964 0.9120
Volume 115.2 Å³ per formula unit, formation energy -602 kcal/mol

### Li3MnB6O13
Space group P2_12_12_1 (No. 19), 92 atoms in the conventional cell
Cell: a = 7.683 Å, b = 10.066 Å, c = 11.472 Å
Li ×4 at 0.7428 0.4951 0.5264
Li ×4 at 0.7338 0.1949 0.7650
Li ×4 at 0.6625 0.7818 0.7620
Mn ×4 at 0.5527 0.5352 0.2651
B ×4 at 0.5410 0.1301 0.5801
B ×4 at 0.5312 0.8709 0.5791
B ×4 at 0.6066 0.5015 0.7643
B ×4 at 0.6925 0.7801 0.0048
B ×4 at 0.6988 0.2242 0.0071
B ×4 at 0.7176 0.9971 0.4258
O ×4 at 0.5498 0.6945 0.2853
O ×4 at 0.5396 0.3839 0.8031
O ×4 at 0.5380 0.6183 0.8044
O ×4 at 0.5870 0.4570 0.3888
O ×4 at 0.5894 0.6704 0.0033
O ×4 at 0.6065 0.9994 0.5360
O ×4 at 0.6088 0.3401 0.9996
O ×4 at 0.6247 0.9749 0.3165
O ×4 at 0.6680 0.1190 0.9345
O ×4 at 0.6696 0.7763 0.5875
O ×4 at 0.6879 0.2164 0.5931
O ×4 at 0.6893 0.8756 0.9194
O ×4 at 0.7442 0.5030 0.6889
Volume 221.8 Å³ per formula unit, formation energy -1305 kcal/mol

### Li2Mn3B3O9
Space group P-1 (No. 2), 34 atoms in the conventional cell
Cell: a = 6.113 Å, b = 7.598 Å, c = 8.867 Å, α = 109.62 °, β = 106.76 °, γ = 99.64 °
Li ×2 at 0.6839 0.9921 0.1124; neighbours 4 O at 1.89–2.03 Å
Li ×2 at 0.0004 0.6632 0.2191; neighbours 4 O at 1.88–1.99 Å
Mn ×2 at 0.0350 0.2945 0.4385; neighbours 5 O at 1.91–2.06 Å
Mn ×2 at 0.6932 0.9411 0.7599; neighbours 5 O at 2.06–2.22 Å
Mn ×2 at 0.6061 0.3678 0.8739; neighbours 5 O at 2.00–2.29 Å
B ×2 at 0.3551 0.6345 0.7872; neighbours 3 O at 1.36–1.40 Å
B ×2 at 0.2600 0.0337 0.5519; neighbours 3 O at 1.36–1.41 Å
B ×2 at 0.0297 0.2941 0.1044; neighbours 3 O at 1.34–1.42 Å
O ×2 at 0.2061 0.5794 0.6155; neighbours 1 B at 1.40 Å, 2 Mn at 1.92–2.06 Å
O ×2 at 0.9942 0.1733 0.1925; neighbours 1 B at 1.42 Å, 1 Li at 1.92 Å, 2 Mn at 1.98–2.22 Å
O ×2 at 0.5132 0.8165 0.8800; neighbours 1 B at 1.36 Å, 2 Li at 1.89–2.03 Å, 1 Mn at 2.06 Å
O ×2 at 0.4022 0.0809 0.7192; neighbours 1 B at 1.37 Å, 1 Li at 1.93 Å, 2 Mn at 2.07–2.22 Å
O ×2 at 0.1129 0.8490 0.4485; neighbours 1 B at 1.36 Å, 1 Li at 1.88 Å, 1 Mn at 1.98 Å
O ×2 at 0.6749 0.4979 0.1416; neighbours 1 B at 1.37 Å, 1 Li at 1.95 Å, 2 Mn at 2.12 Å
O ×2 at 0.7164 0.8250 0.5170; neighbours 1 B at 1.41 Å, 2 Mn at 1.91–2.09 Å
O ×2 at 0.1798 0.4758 0.1978; neighbours 1 B at 1.34 Å, 1 Li at 1.93 Å, 1 Mn at 2.00 Å
O ×2 at 0.9004 0.2216 0.9299; neighbours 1 B at 1.38 Å, 1 Li at 1.99 Å, 2 Mn at 2.06–2.29 Å
Volume 177.6 Å³ per formula unit, formation energy -945 kcal/mol

### Li5Mn8B8O24
Space group P1 (No. 1), 45 atoms in the conventional cell
Cell: a = 5.192 Å, b = 8.932 Å, c = 11.161 Å, α = 66.82 °, β = 77.40 °, γ = 88.65 °
Li ×1 at 0.2855 0.2539 0.3266; neighbours 4 O at 1.85–2.00 Å
Li ×1 at 0.5449 0.5462 0.0708; neighbours 4 O at 1.90–2.09 Å
Li ×1 at 0.7556 0.7346 0.3539; neighbours 4 O at 1.90–2.15 Å
Li ×1 at 0.7606 0.7643 0.6264; neighbours 5 O at 1.92–2.44 Å
Li ×1 at 0.9768 0.0069 0.8429; neighbours 4 O at 1.83–1.98 Å
Mn ×1 at 0.0362 0.3343 0.1127; neighbours 5 O at 2.02–2.22 Å
Mn ×1 at 0.0275 0.6533 0.8665; neighbours 5 O at 1.90–2.08 Å
Mn ×1 at 0.2519 0.5608 0.3729; neighbours 5 O at 2.01–2.26 Å
Mn ×1 at 0.2509 0.9697 0.6123; neighbours 5 O at 1.99–2.36 Å
Mn ×1 at 0.5196 0.8644 0.1219; neighbours 5 O at 2.02–2.21 Å
Mn ×1 at 0.4666 0.1688 0.8659; neighbours 5 O at 1.89–2.03 Å
Mn ×1 at 0.7389 0.0604 0.3707; neighbours 5 O at 2.03–2.24 Å
Mn ×1 at 0.7807 0.4218 0.6210; neighbours 5 O at 1.91–2.08 Å
B ×1 at 0.0299 0.6742 0.1240; neighbours 3 O at 1.34–1.43 Å
B ×1 at 0.2214 0.8916 0.3819; neighbours 3 O at 1.36–1.40 Å
B ×1 at 0.2664 0.6092 0.6279; neighbours 3 O at 1.34–1.43 Å
B ×1 at 0.5451 0.1978 0.1130; neighbours 3 O at 1.36–1.40 Å
B ×1 at 0.4910 0.8241 0.8701; neighbours 3 O at 1.35–1.41 Å
B ×1 at 0.7475 0.3836 0.3751; neighbours 3 O at 1.34–1.42 Å
B ×1 at 0.7351 0.1077 0.6381; neighbours 3 O at 1.34–1.44 Å
B ×1 at 0.9767 0.3141 0.8612; neighbours 3 O at 1.35–1.40 Å
O ×1 at 0.9830 0.1158 0.6527; neighbours 1 B at 1.34 Å, 1 Li at 1.95 Å, 1 Mn at 1.99 Å
O ×1 at 0.2791 0.6556 0.1502; neighbours 1 B at 1.38 Å, 1 Li at 1.93 Å, 2 Mn at 2.15–2.26 Å
O ×1 at 0.1304 0.5169 0.5847; neighbours 1 B at 1.38 Å, 2 Mn at 1.91–2.19 Å
O ×1 at 0.1154 0.7171 0.6771; neighbours 1 B at 1.43 Å, 2 Mn at 1.91–2.16 Å, 1 Li at 2.03 Å
O ×1 at 0.4176 0.3257 0.1290; neighbours 1 B at 1.36 Å, 2 Li at 1.90–2.00 Å, 1 Mn at 2.02 Å
O ×1 at 0.4420 0.1125 0.0499; neighbours 1 B at 1.40 Å, 2 Mn at 1.89–2.10 Å
O ×1 at 0.0655 0.4260 0.9005; neighbours 1 B at 1.36 Å, 2 Mn at 1.93–2.15 Å
O ×1 at 0.0961 0.1745 0.8765; neighbours 1 B at 1.35 Å, 1 Li at 1.83 Å, 1 Mn at 1.90 Å
O ×1 at 0.3245 0.0169 0.4066; neighbours 1 B at 1.40 Å, 1 Li at 1.97 Å, 2 Mn at 2.11 Å
O ×1 at 0.3948 0.7975 0.3342; neighbours 1 B at 1.38 Å, 1 Li at 1.98 Å, 2 Mn at 2.10–2.15 Å
O ×1 at 0.2363 0.8446 0.8433; neighbours 1 B at 1.41 Å, 2 Mn at 1.94–2.36 Å, 1 Li at 1.95 Å
O ×1 at 0.4927 0.3827 0.3690; neighbours 1 B at 1.34 Å, 1 Li at 1.85 Å, 1 Mn at 2.01 Å
O ×1 at 0.5290 0.6070 0.6172; neighbours 1 B at 1.34 Å, 1 Li at 1.92 Å, 1 Mn at 2.08 Å
O ×1 at 0.7644 0.1449 0.1616; neighbours 1 B at 1.36 Å, 2 Mn at 2.05–2.13 Å
O ×1 at 0.5579 0.2178 0.6732; neighbours 1 B at 1.44 Å, 2 Mn at 1.97–1.99 Å
O ×1 at 0.6474 0.0032 0.5906; neighbours 1 B at 1.37 Å, 2 Mn at 2.04–2.24 Å, 1 Li at 2.10 Å
O ×1 at 0.8556 0.7638 0.1680; neighbours 1 B at 1.34 Å, 1 Li at 1.94 Å, 1 Mn at 2.02 Å
O ×1 at 0.9493 0.5835 0.0560; neighbours 1 B at 1.43 Å, 2 Mn at 1.90–2.13 Å, 1 Li at 2.09 Å
O ×1 at 0.5943 0.9413 0.9030; neighbours 1 B at 1.39 Å, 1 Li at 1.98 Å, 2 Mn at 2.03–2.21 Å
O ×1 at 0.6312 0.6959 0.8661; neighbours 1 B at 1.35 Å, 1 Mn at 2.08 Å, 2 Li at 2.09–2.44 Å
O ×1 at 0.8435 0.4824 0.4313; neighbours 1 B at 1.42 Å, 2 Mn at 1.92–2.13 Å, 1 Li at 2.15 Å
O ×1 at 0.9243 0.2909 0.3283; neighbours 1 B at 1.38 Å, 1 Li at 1.89 Å, 2 Mn at 2.13–2.22 Å
O ×1 at 0.7475 0.3419 0.8106; neighbours 1 B at 1.40 Å, 2 Mn at 1.92–1.97 Å
O ×1 at 0.9547 0.8609 0.4087; neighbours 1 B at 1.36 Å, 2 Li at 1.90–2.23 Å, 1 Mn at 2.03 Å
Volume 463.3 Å³ per formula unit, formation energy -2493 kcal/mol